Crystal structures (calculated, ±0.03 eV per atom)

### LiVSiO4
Space group Pnma (No. 62), 28 atoms in the conventional cell
Cell: a = 8.995 Å, b = 6.174 Å, c = 4.819 Å
Li ×4 at 0.6677 0.7500 0.4813
V ×4 at 0.5000 0.5000 0.0000
Si ×4 at 0.6785 0.2500 0.4780
O ×4 at 0.6248 0.2500 0.8053
O ×4 at 0.6405 0.7500 0.9069
O ×8 at 0.6185 0.0332 0.3292
Volume 66.9 Å³ per formula unit, formation energy -19.67 eV per formula unit

---

### LiVSiO4
Space group P4_322 (No. 95), 28 atoms in the conventional cell
Cell: a = 5.590 Å, c = 8.060 Å
Li ×4 at 0.7759 0.0000 0.2500
V ×4 at 0.5000 0.7632 0.0000
Si ×4 at 0.7474 0.7474 0.6250
O ×8 at 0.4944 0.7419 0.2540
O ×8 at 0.7419 0.0123 0.9896
Volume 63.0 Å³ per formula unit, formation energy -19.59 eV per formula unit
Same arrangement of atoms: LiSnVO4, LiCoTiO4, LiFeTiO4, LiFePO4

---

### LiVSiO4
Space group P6_422 (No. 181), 84 atoms in the conventional cell
Cell: a = 10.681 Å, c = 11.984 Å
Li ×6 at 0.5000 0.5000 0.3397
Li ×3 at 0.5000 0.5000 0.6667
Li ×3 at 0.0000 0.0000 0.5000
V ×6 at 0.7505 0.7505 0.1667
V ×6 at 0.7488 0.4975 0.5000
Si ×6 at 0.7548 0.7548 0.6667
Si ×6 at 0.7529 0.5058 0.0000
O ×12 at 0.8829 0.8100 0.7592
O ×12 at 0.6947 0.5990 0.0667
O ×12 at 0.7105 0.6006 0.6079
O ×12 at 0.6141 0.4164 0.9194
Volume 98.7 Å³ per formula unit, formation energy -18.70 eV per formula unit
Same arrangement of atoms: LiCoSiO4, LiCoPO4, LiFeSiO4, LiAlSiO4